Crystal structures (computed, ±0.03 eV/atom)

SrPrEuSbO6
Space group P-1 (No. 2), 40 atoms in the conventional cell
Cell: a = 8.334 Å, b = 8.357 Å, c = 8.359 Å, α = 91.06 °, β = 90.29 °, γ = 90.29 °
Sr ×2 at 0.7498 0.2763 0.2348; neighbours 8 O at 2.51–2.98 Å
Sr ×2 at 0.2499 0.7347 0.2764; neighbours 8 O at 2.51–2.97 Å
Pr ×1 at 0.5000 0.5000 0.5000; neighbours 6 O at 2.32–2.34 Å
Pr ×1 at 0.0000 0.0000 0.5000; neighbours 6 O at 2.32–2.34 Å
Pr ×1 at 0.0000 0.5000 0.0000; neighbours 6 O at 2.31–2.34 Å
Pr ×1 at 0.5000 0.0000 0.0000; neighbours 6 O at 2.32–2.34 Å
Eu ×2 at 0.2500 0.2350 0.7764; neighbours 8 O at 2.51–2.99 Å
Eu ×2 at 0.7502 0.7769 0.7349; neighbours 8 O at 2.51–2.98 Å
Sb ×1 at 0.0000 0.0000 0.0000; neighbours 6 O at 1.98 Å
Sb ×1 at 0.5000 0.5000 0.0000; neighbours 6 O at 1.99 Å
Sb ×1 at 0.5000 0.0000 0.5000; neighbours 6 O at 1.98 Å
Sb ×1 at 0.0000 0.5000 0.5000; neighbours 6 O at 1.98 Å
O ×2 at 0.7717 0.0293 0.0611; neighbours 1 Sb at 1.99 Å, 1 Pr at 2.33 Å, 1 Sr at 2.51 Å, 1 Eu at 2.62 Å
O ×2 at 0.7285 0.4388 0.9710; neighbours 1 Sb at 1.99 Å, 1 Pr at 2.33 Å, 2 Sr at 2.51–2.62 Å
O ×2 at 0.7284 0.9392 0.4696; neighbours 1 Sb at 1.99 Å, 1 Pr at 2.33 Å, 2 Eu at 2.51–2.63 Å
O ×2 at 0.7716 0.5301 0.5608; neighbours 1 Sb at 1.99 Å, 1 Pr at 2.33 Å, 1 Eu at 2.51 Å, 1 Sr at 2.63 Å
O ×2 at 0.9551 0.7693 0.9598; neighbours 1 Sb at 1.98 Å, 1 Pr at 2.31 Å, 2 Eu at 2.54–2.80 Å, 1 Sr at 2.98 Å
O ×2 at 0.0458 0.7305 0.5405; neighbours 1 Sb at 1.98 Å, 1 Pr at 2.32 Å, 2 Sr at 2.53–2.79 Å, 1 Eu at 2.98 Å
O ×2 at 0.5517 0.7281 0.9560; neighbours 1 Sb at 1.99 Å, 1 Pr at 2.34 Å, 2 Eu at 2.52–2.79 Å, 1 Sr at 2.97 Å
O ×2 at 0.4479 0.7718 0.5428; neighbours 1 Sb at 1.99 Å, 1 Pr at 2.34 Å, 2 Sr at 2.53–2.78 Å, 1 Eu at 2.98 Å
O ×2 at 0.9477 0.0427 0.7718; neighbours 1 Sb at 1.99 Å, 1 Pr at 2.34 Å, 1 Sr at 2.53 Å, 2 Eu at 2.77–2.98 Å
O ×2 at 0.5459 0.0398 0.7305; neighbours 1 Sb at 1.98 Å, 1 Pr at 2.32 Å, 1 Sr at 2.53 Å, 2 Eu at 2.79–2.99 Å
O ×2 at 0.0515 0.4561 0.7282; neighbours 1 Sb at 1.99 Å, 1 Pr at 2.34 Å, 1 Eu at 2.52 Å, 2 Sr at 2.79–2.97 Å
O ×2 at 0.4554 0.4587 0.7693; neighbours 1 Sb at 1.99 Å, 1 Pr at 2.32 Å, 1 Eu at 2.53 Å, 2 Sr at 2.81–2.97 Å
Volume 145.5 Å³ per formula unit, formation energy -2.945 eV/atom

---

PrEuZrVO6
Space group F-43m (No. 216), 40 atoms in the conventional cell
Cell: a = 7.977 Å
Pr ×4 at 0.0000 0.5000 0.0000; neighbours 12 O at 2.82 Å
Eu ×4 at 0.5000 0.5000 0.0000; neighbours 12 O at 2.82 Å
Zr ×4 at 0.7500 0.2500 0.7500; neighbours 6 O at 2.04 Å
V ×4 at 0.7500 0.7500 0.7500; neighbours 6 O at 1.95 Å
O ×24 at 0.5054 0.7500 0.7500; neighbours 1 V at 1.95 Å, 1 Zr at 2.04 Å, 2 Pr at 2.82 Å, 2 Eu at 2.82 Å
Volume 126.9 Å³ per formula unit, formation energy -3.318 eV/atom

---

RbEuW2O8
Space group C2/c (No. 15), 48 atoms in the conventional cell
Cell: a = 10.668 Å, b = 10.521 Å, c = 7.575 Å, β = 130.46 °
Rb ×4 at 0.0000 0.1980 0.7500; neighbours 12 O at 2.87–3.35 Å
Eu ×4 at 0.0000 0.7715 0.7500; neighbours 8 O at 2.31–2.69 Å
W ×8 at 0.8059 0.5016 0.7673; neighbours 6 O at 1.78–2.30 Å
O ×8 at 0.8123 0.4289 0.5614; neighbours 2 W at 1.78–2.30 Å, 2 Rb at 2.87 Å
O ×8 at 0.2709 0.6582 0.8676; neighbours 1 W at 1.83 Å, 2 Eu at 2.39–2.69 Å, 1 Rb at 3.13 Å
O ×8 at 0.0243 0.6071 0.9729; neighbours 2 W at 1.96–2.09 Å, 1 Eu at 2.31 Å, 1 Rb at 3.06 Å
O ×8 at 0.6286 0.4233 0.6916; neighbours 1 W at 1.78 Å, 1 Eu at 2.33 Å, 2 Rb at 2.96–3.35 Å
Volume 161.7 Å³ per formula unit, formation energy -2.640 eV/atom